## Relaxed crystal structure (calculated, ±1.2 kcal/mol per atom)

ScHfZn2
Space group Fm-3m (No. 225), 16 atoms in the conventional cell
Cell: a = 6.619 Å
Hf ×4 at 0.5000 0.5000 0.5000; neighbours 8 Zn at 2.87 Å, 6 Sc at 3.31 Å
Sc ×4 at 0.5000 0.0000 0.5000; neighbours 8 Zn at 2.87 Å, 6 Hf at 3.31 Å
Zn ×8 at 0.2500 0.7500 0.7500; neighbours 4 Sc at 2.87 Å, 4 Hf at 2.87 Å
Volume 72.5 Å³ per formula unit, formation energy -24 kcal/mol
Same arrangement of atoms: SmYAg2, SrAcTl2, YbHg2Al, DyErTl2